Polymorphs of CaPBrO8 (calculated, machine-learned potential, ±7 kJ/mol)

1) C2/c, 239.7 Å³ per formula unit, relative energy 110.1 kJ/mol; a = 21.847 Å, b = 6.322 Å, c = 6.962 Å, β = 94.4 °
   Ca: 8 O at 2.30–2.78 Å
   P: 4 O at 1.51–1.55 Å
   O: 0 to 1 P at 1.51–1.55 Å, 0 to 2 Ca at 2.30–2.78 Å, 0 to 1 O at 1.21 Å
2) P1, 202.0 Å³ per formula unit, relative energy 0.0 kJ/mol; a = 6.050 Å, b = 6.865 Å, c = 10.265 Å, α = 108.3 °, β = 90.3 °, γ = 93.3 °
   Ca: 8 O at 2.28–2.98 Å
   P: 4 O at 1.49–1.61 Å
   Br: 1 Br at 2.30 Å
   O: 0 to 1 P at 1.49–1.61 Å, 0 to 2 Ca at 2.28–2.98 Å, 0 to 1 O at 1.20 Å


Polymorphs of CaPbI4 (±7 meV/atom)

A) Pmn2_1, 243.2 Å³ per formula unit, energy above the lowest 0 meV/atom; a = 4.490 Å, b = 15.651 Å, c = 13.844 Å
   Ca: 6 I at 3.12 Å
   Pb: 6 I at 3.21 Å
   I: 0 to 3 Pb at 3.21 Å, 0 to 3 Ca at 3.12 Å
B) P2/m, 243.3 Å³ per formula unit, energy above the lowest 1 meV/atom; a = 6.895 Å, b = 4.489 Å, c = 7.862 Å, β = 90.4 °
   Ca: 6 I at 3.12 Å
   Pb: 6 I at 3.21 Å
   I: 1 to 2 Ca at 3.12 Å, 1 to 2 Pb at 3.21 Å
C) P2_1/c, 242.7 Å³ per formula unit, energy above the lowest 54 meV/atom; a = 7.926 Å, b = 7.844 Å, c = 15.635 Å, β = 92.9 °
   Ca: 7 I at 3.08–3.32 Å
   Pb: 6 I at 3.06–3.43 Å
   I: 1 to 2 Pb at 3.06–3.43 Å, 1 to 2 Ca at 3.08–3.32 Å
D) C2/m, 243.7 Å³ per formula unit, energy above the lowest 1 meV/atom; a = 15.853 Å, b = 4.489 Å, c = 7.860 Å, β = 119.4 °
   Ca: 6 I at 3.12 Å
   Pb: 6 I at 3.21 Å
   I: 1 to 2 Ca at 3.12 Å, 1 to 2 Pb at 3.21 Å
E) P2_1/c, 249.8 Å³ per formula unit, energy above the lowest 47 meV/atom; a = 7.856 Å, b = 14.415 Å, c = 8.829 Å, β = 91.7 °
   Ca: 6 I at 3.05–3.18 Å
   Pb: 6 I at 3.02–3.39 Å
   I: 1 to 2 Ca at 3.05–3.18 Å, 1 to 2 Pb at 3.02–3.39 Å
F) P2_1/c, 256.6 Å³ per formula unit, energy above the lowest 78 meV/atom; a = 9.724 Å, b = 7.364 Å, c = 14.393 Å, β = 95.2 °
   Ca: 6 I at 3.08–3.16 Å
   Pb: 5 I at 3.00–3.29 Å
   I: 1 to 2 Ca at 3.08–3.16 Å, 1 to 2 Pb at 3.00–3.29 Å
G) P2_1/c, 253.1 Å³ per formula unit, energy above the lowest 88 meV/atom; a = 9.461 Å, b = 7.341 Å, c = 17.223 Å, β = 122.2 °
   Ca: 6 I at 3.12–3.20 Å
   Pb: 6 I at 3.18–3.25 Å
   I: 1 to 2 Ca at 3.12–3.20 Å, 1 to 2 Pb at 3.18–3.25 Å
H) Cmmm, 258.8 Å³ per formula unit, energy above the lowest 54 meV/atom; a = 10.471 Å, b = 10.540 Å, c = 4.690 Å
   Ca: 6 I at 3.11 Å
   Pb: 6 I at 3.19 Å
   I: 1 to 2 Ca at 3.11 Å, 1 to 2 Pb at 3.19 Å


Polymorphs of CaPbI6 (±1.2 kcal/mol)

A) Fdd2, 331.3 Å³ per formula unit, relative energy 1.1 kcal/mol
   Ca: 6 I at 3.08–3.32 Å
   Pb: 7 I at 3.04–3.87 Å
   I: 1 I at 2.97 Å, 1 Ca at 3.17 Å, 1 Pb at 3.55 Å
   I: 2 Ca at 3.08 Å
   I: 1 Pb at 3.06 Å, 2 Ca at 3.26–3.32 Å
   I: 2 I at 2.88–2.97 Å, 2 Pb at 3.69–3.87 Å
   I: 1 I at 2.88 Å, 1 Pb at 3.08 Å
   I: 2 Pb at 3.04–3.28 Å, 1 Ca at 3.19 Å
B) Fdd2, 338.9 Å³ per formula unit, relative energy 0.0 kcal/mol
   Ca: 6 I at 3.04–3.23 Å
   Pb: 7 I at 3.05–3.98 Å
   I: 1 I at 2.93 Å, 1 Pb at 3.12 Å
   I: 1 Ca at 3.08 Å, 3 Pb at 3.12–3.93 Å
   I: 1 Pb at 3.05 Å, 2 Ca at 3.10–3.14 Å
   I: 2 I at 2.91–2.93 Å, 1 Pb at 3.98 Å
   I: 1 I at 2.91 Å, 1 Ca at 3.04 Å
   I: 2 Ca at 3.13–3.23 Å, 1 Pb at 3.26 Å


Polymorphs of CaPd2 (±0.5 kcal/mol)

A) I4/mmm, 64.2 Å³ per formula unit, relative energy 23.6 kcal/mol; a = 3.762 Å, c = 9.072 Å
   Ca (0.500, 0.500, 0.500): 8 Pd at 2.95 Å, 4 Ca at 3.76 Å
   Pd (0.000, 0.500, 0.250): 4 Pd at 2.66 Å, 4 Ca at 2.95 Å
B) Fd-3m, 55.6 Å³ per formula unit, relative energy 0.0 kcal/mol; a = 7.634 Å; origin choice 2
   Ca (0.375, 0.375, 0.875): 12 Pd at 3.16 Å, 4 Ca at 3.31 Å
   Pd (0.000, 0.500, 0.000): 6 Pd at 2.70 Å, 6 Ca at 3.16 Å


Polymorphs of CaPd2In (±3 kJ/mol)

1) Fm-3m, 74.1 Å³ per formula unit, energy above the lowest 2.1 kJ/mol; a = 6.668 Å
   Ca (0.000, 0.000, 0.500): 8 Pd at 2.89 Å, 6 In at 3.33 Å
   In (0.000, 0.500, 0.500): 8 Pd at 2.89 Å, 6 Ca at 3.33 Å
   Pd (0.750, 0.250, 0.250): 4 In at 2.89 Å, 4 Ca at 2.89 Å, 6 Pd at 3.33 Å
2) R-3m, 81.6 Å³ per formula unit, energy above the lowest 0.0 kJ/mol; a = 4.561 Å, c = 13.589 Å
   Ca (0.333, 0.667, 0.667): 8 Pd at 2.88–3.11 Å, 6 In at 3.47 Å
   In (0.667, 0.333, 0.833): 6 Pd at 2.70 Å, 6 Ca at 3.47 Å
   Pd (0.000, 0.000, 0.788): 3 In at 2.70 Å, 4 Ca at 2.88–3.11 Å, 3 Pd at 2.91 Å


Polymorphs of CaPd2Sb (±0.6 kcal/mol)

A) Fm-3m, 74.1 Å³ per formula unit, relative energy 0.0 kcal/mol
   Ca: 8 Pd at 2.89 Å, 6 Sb at 3.33 Å
   Sb: 8 Pd at 2.89 Å, 6 Ca at 3.33 Å
   Pd: 4 Sb at 2.89 Å, 4 Ca at 2.89 Å, 6 Pd at 3.33 Å
B) Amm2, 79.5 Å³ per formula unit, relative energy 6.5 kcal/mol
   Ca: 7 Pd at 2.65–2.93 Å, 6 Sb at 3.44–3.63 Å, 4 Ca at 3.72–4.40 Å
   Sb: 7 Pd at 2.72–2.91 Å, 6 Ca at 3.44–3.63 Å
   Pd: 3 Sb at 2.72–2.84 Å, 2 Pd at 2.78 Å, 4 Ca at 2.93 Å
   Pd: 3 Ca at 2.65–2.89 Å, 2 Pd at 2.78 Å, 4 Sb at 2.91 Å